Lowest-energy products of mixtures of solids, 0 K (computed, machine-learned potential)

Ce2O3 + Tc: no products of lower energy found

TcI4 + LiI: no products of lower energy found

CeCl3 + Al: no products of lower energy found

* * *

3 AgF + Cr = 3 Ag + CrF3
Formation energies (eV): AgF -2.115; Cr 0.000; Ag 0.000; CrF3 -11.899.
ΔE = 3×(0.000) + 1×(-11.899) − 3×(-2.115) − 1×(0.000) ≈ -5.55 ± 0.14 eV

SbF3 + 3 Na = Sb + 3 NaF
Formation energies (eV): SbF3 -9.673; Na 0.000; Sb 0.000; NaF -5.973.
ΔE = 1×(0.000) + 3×(-5.973) − 1×(-9.673) − 3×(0.000) ≈ -8.25 ± 0.14 eV

* * *

Ce2Se3 + Cu: no products of lower energy found

TcCl4 + GdCl3: no products of lower energy found

SrI2 + Pr: no products of lower energy found

HgTe + Gd2Te3: no products of lower energy found

Ho2Se3 + 2 Hf ⟶ Hf2Se + 2 HoSe
Formation energies (eV): Ho2Se3 -10.757; Hf 0.000; Hf2Se -3.017; HoSe -4.046.
ΔE = 1×(-3.017) + 2×(-4.046) − 1×(-10.757) − 2×(0.000) ≈ -0.35 ± 0.3 eV

CoO + PuO2: no products of lower energy found

3 GeF4 + 4 Sm ⟶ 3 Ge + 4 SmF3
Formation energies (eV): GeF4 -12.812; Sm 0.000; Ge 0.000; SmF3 -17.545.
ΔE = 3×(0.000) + 4×(-17.545) − 3×(-12.812) − 4×(0.000) ≈ -31.74 ± 0.4 eV

CoBr2 + 2 Tl ⟶ Co + 2 TlBr
Formation energies (eV): CoBr2 -2.10; Tl 0.00; Co 0.00; TlBr -1.71.
ΔE = 1×(0.00) + 2×(-1.71) − 1×(-2.10) − 2×(0.00) = -1.32 ± 0.1 eV

3 ReO2 + 4 Ce ⟶ 3 Re + 2 Ce2O3
Formation energies (eV): ReO2 -4.627; Ce 0.000; Re 0.000; Ce2O3 -18.759.
ΔE = 3×(0.000) + 2×(-18.759) − 3×(-4.627) − 4×(0.000) ≈ -23.64 ± 0.3 eV

Al2O3 + Na2O ⟶ 2 NaAlO2
Formation energies (eV): Al2O3 -17.46; Na2O -4.29; NaAlO2 -11.81.
ΔE = 2×(-11.81) − 1×(-17.46) − 1×(-4.29) = -1.87 ± 0.13 eV